## Crystal structures (calculated, machine-learned potential, ±0.05 eV per atom)

### Ca2Ag7
Space group Cmcm (No. 63), 36 atoms in the conventional cell
Cell: a = 9.421 Å, b = 5.496 Å, c = 13.984 Å
Ca ×8 at 0.0000 0.3220 0.1148; neighbours 14 Ag at 3.17–3.36 Å, 2 Ca at 3.76–3.78 Å
Ag ×4 at 0.0000 0.8279 0.2500; neighbours 8 Ag at 2.72–2.88 Å, 4 Ca at 3.31–3.36 Å
Ag ×8 at 0.7511 0.5776 0.2500; neighbours 8 Ag at 2.72–2.90 Å, 4 Ca at 3.31 Å
Ag ×16 at 0.8352 0.8290 0.0766; neighbours 8 Ag at 2.81–3.18 Å, 4 Ca at 3.17–3.23 Å
Volume 181.0 Å³ per formula unit, formation energy -1.65 eV per formula unit

### Rb3U3Ge2O13
Space group P-62c (No. 190), 42 atoms in the conventional cell
Cell: a = 9.785 Å, c = 8.416 Å
Rb ×6 at 0.9712 0.5832 0.7500; neighbours 14 O at 2.98–3.76 Å
U ×6 at 0.0000 0.2387 0.5000; neighbours 6 O at 2.11–2.20 Å
Ge ×4 at 0.3333 0.6667 0.9571; neighbours 4 O at 1.73 Å
O ×12 at 0.8231 0.3135 0.5229; neighbours 1 Ge at 1.73 Å, 1 U at 2.20 Å, 4 Rb at 2.98–3.76 Å
O ×6 at 0.0137 0.2544 0.7500; neighbours 2 U at 2.11 Å, 3 Rb at 3.41–3.48 Å
O ×2 at 0.6667 0.3333 0.2500; neighbours 2 Ge at 1.74 Å, 3 Rb at 3.21 Å
O ×6 at 0.8138 0.0000 0.0000; neighbours 2 U at 2.13 Å, 2 Rb at 2.99 Å
Volume 349.0 Å³ per formula unit, formation energy -59.87 eV per formula unit

---

## Crystal structure (±0.03 eV/atom)

CaNb2P2O10
Space group P-4m2 (No. 115), 15 atoms in the conventional cell
Cell: a = 6.440 Å, c = 5.995 Å
Ca ×1 at 0.0000 0.0000 0.0000; neighbours 4 O at 2.34 Å
Nb ×2 at 0.5000 0.0000 0.7355; neighbours 5 O at 1.74–2.10 Å
P ×1 at 0.5000 0.5000 0.5000; neighbours 4 O at 1.53 Å
P ×1 at 0.0000 0.0000 0.5000; neighbours 4 O at 1.52 Å
O ×4 at 0.3057 0.5000 0.3542; neighbours 1 P at 1.53 Å, 1 Nb at 2.04 Å
O ×2 at 0.0000 0.5000 0.9750; neighbours 1 Nb at 1.74 Å
O ×4 at 0.0000 0.8183 0.3375; neighbours 1 P at 1.52 Å, 1 Nb at 2.10 Å, 1 Ca at 2.34 Å
Volume 248.6 Å³ per formula unit, formation energy -2.581 eV/atom